## Relaxed crystal structures (computed, from a machine-learned potential, ±1.2 kcal/mol per atom)

### Li5Co2V5O12
Space group P1 (No. 1), 24 atoms in the conventional cell
Cell: a = 5.051 Å, b = 5.062 Å, c = 9.664 Å, α = 95.13 °, β = 94.76 °, γ = 119.41 °
Li ×1 at 0.6633 0.8385 0.7391; neighbours 6 O at 2.00–2.20 Å
Li ×1 at 0.8485 0.6878 0.2632; neighbours 6 O at 2.00–2.29 Å
Li ×1 at 0.1634 0.3377 0.2616; neighbours 6 O at 2.01–2.19 Å
Li ×1 at 0.3138 0.1498 0.7368; neighbours 6 O at 1.99–2.29 Å
Li ×1 at 0.9169 0.0798 0.4999; neighbours 6 O at 2.07–2.14 Å
V ×1 at 0.4253 0.5746 1.0000; neighbours 6 O at 2.02–2.04 Å
V ×1 at 0.5761 0.4250 0.5005; neighbours 6 O at 1.98–2.09 Å
V ×1 at 0.0845 0.9162 0.9998; neighbours 6 O at 2.00–2.03 Å
V ×1 at 0.5130 0.0039 0.2588; neighbours 6 O at 1.92–2.11 Å
V ×1 at 0.9953 0.4848 0.7413; neighbours 6 O at 1.91–2.11 Å
Co ×1 at 0.2456 0.7548 0.4998; neighbours 6 O at 2.05–2.17 Å
Co ×1 at 0.7544 0.2457 0.0000; neighbours 6 O at 2.06–2.17 Å
O ×1 at 0.2297 0.0621 0.3788; neighbours 2 V at 1.98–2.03 Å, 3 Li at 2.01–2.07 Å, 1 Co at 2.06 Å
O ×1 at 0.9384 0.7683 0.6224; neighbours 2 V at 1.98–2.03 Å, 3 Li at 2.00–2.09 Å, 1 Co at 2.05 Å
O ×1 at 0.3567 0.8460 0.8781; neighbours 3 V at 2.02–2.08 Å, 2 Li at 2.14–2.22 Å, 1 Co at 2.17 Å
O ×1 at 0.1529 0.6445 0.1217; neighbours 3 V at 2.02–2.07 Å, 2 Li at 2.17–2.22 Å, 1 Co at 2.17 Å
O ×1 at 0.5374 0.7192 0.3730; neighbours 2 V at 1.94–2.09 Å, 3 Li at 2.03–2.07 Å, 1 Co at 2.06 Å
O ×1 at 0.2851 0.4616 0.6249; neighbours 2 V at 1.96–2.04 Å, 3 Li at 2.05–2.08 Å, 1 Co at 2.07 Å
O ×1 at 0.7284 0.5505 0.8799; neighbours 3 V at 2.00–2.09 Å, 1 Co at 2.06 Å, 2 Li at 2.20–2.29 Å
O ×1 at 0.4484 0.2722 0.1201; neighbours 3 V at 2.00–2.11 Å, 1 Co at 2.06 Å, 2 Li at 2.18–2.29 Å
O ×1 at 0.8434 0.3681 0.3721; neighbours 2 V at 1.92–2.01 Å, 3 Li at 2.00–2.14 Å, 1 Co at 2.17 Å
O ×1 at 0.6345 0.1527 0.6289; neighbours 2 V at 1.91–2.04 Å, 3 Li at 1.99–2.11 Å, 1 Co at 2.17 Å
O ×1 at 0.0579 0.2129 0.8790; neighbours 3 V at 2.02–2.11 Å, 1 Co at 2.06 Å, 2 Li at 2.07–2.19 Å
O ×1 at 0.7872 0.9433 0.1204; neighbours 3 V at 2.02–2.11 Å, 1 Co at 2.06 Å, 2 Li at 2.08–2.19 Å
Volume 212.1 Å³ per formula unit, formation energy -1260 kcal/mol

### Ba2Sb2O5
Space group Amm2 (No. 38), 18 atoms in the conventional cell
Cell: a = 6.392 Å, b = 3.962 Å, c = 14.331 Å
Ba ×2 at 0.5000 0.5000 0.1756; neighbours 7 O at 2.67–2.87 Å
Ba ×2 at 0.0000 0.0000 0.3235; neighbours 6 O at 2.66–2.76 Å
Sb ×2 at 0.5000 0.5000 0.4313; neighbours 4 O at 1.91–2.08 Å
Sb ×2 at 0.0000 0.0000 0.0684; neighbours 2 O at 1.92 Å
O ×4 at 0.2752 0.5000 0.3431; neighbours 1 Sb at 1.91 Å, 3 Ba at 2.66–2.80 Å
O ×4 at 0.2222 0.0000 0.1587; neighbours 1 Sb at 1.92 Å, 3 Ba at 2.67–2.76 Å
O ×2 at 0.5000 0.0000 0.4755; neighbours 2 Sb at 2.08 Å, 1 Ba at 2.87 Å
Volume 181.4 Å³ per formula unit, formation energy -453 kcal/mol

### MgPd2Ag
Space group I4/mmm (No. 139), 8 atoms in the conventional cell
Cell: a = 4.196 Å, c = 7.025 Å
Mg ×2 at 0.0000 0.0000 0.5000; neighbours 8 Pd at 2.74 Å, 6 Ag at 2.97–3.51 Å
Ag ×2 at 0.5000 0.5000 0.5000; neighbours 8 Pd at 2.74 Å, 6 Mg at 2.97–3.51 Å
Pd ×4 at 0.5000 0.0000 0.2500; neighbours 4 Mg at 2.74 Å, 4 Ag at 2.74 Å, 4 Pd at 2.97 Å
Volume 61.8 Å³ per formula unit, formation energy -41 kcal/mol

### Ba2Co4Pr2O11
Space group I4/mmm (No. 139), 38 atoms in the conventional cell
Cell: a = 5.566 Å, c = 15.035 Å
Ba ×4 at 0.0000 0.5000 0.2500; neighbours 12 O at 2.79–2.94 Å
Pr ×4 at 0.0000 0.5000 0.5000; neighbours 10 O at 2.52–2.78 Å
Co ×4 at 0.0000 0.0000 0.3737; neighbours 5 O at 1.88–1.98 Å
Co ×4 at 0.5000 0.5000 0.3790; neighbours 6 O at 1.82–2.10 Å
O ×16 at 0.7646 0.7646 0.3953; neighbours 2 Co at 1.88–2.10 Å, 2 Pr at 2.52 Å, 2 Ba at 2.94 Å
O ×4 at 0.0000 0.0000 0.2421; neighbours 2 Co at 1.82–1.98 Å, 4 Ba at 2.79 Å
O ×2 at 0.5000 0.5000 0.5000; neighbours 2 Co at 1.82 Å, 4 Pr at 2.78 Å
Volume 232.9 Å³ per formula unit, formation energy -1011 kcal/mol